# Lowest-energy products of mixtures of solids, 0 K (computed, from a machine-learned potential)

21 IrF4 + 12 Re → 17 Ir + 4 IrF3 + 12 ReF6   -49.50 ± 0.8 eV
SnBr2 + W: no products of lower energy found
PuO2 + W: no products of lower energy found
Ac2S3 + Be: no products of lower energy found

---

IrF4 + 2 Sr = Ir + 2 SrF2   -1794 ± 13 kJ/mol
6 PtTe + 3 Mo = 2 MoPt2 + MoTe2 + 2 PtTe2   -187 ± 60 kJ/mol

---

# Fluorides of Ir (±3 kJ/mol per atom of the compound)

compound,F per Ir,formation energy per Ir (kJ/mol),formation energy per F (kJ/mol)
IrF3,3.00,-544,-181
IrF4,4.00,-670,-167
IrF6,6.00,-883,-147

2 IrF3 + F2 → 2 IrF4: -252 ± 19 kJ/mol, or -126 per F
IrF4 + F2 → IrF6: -213 ± 13 kJ/mol, or -107 per F

---

# Lowest-energy products of mixtures of solids, 0 K

IrF3 + Er = Ir + ErF3
Formation energies (kJ/mol): IrF3 -544; Er 0; Ir 0; ErF3 -1707.
ΔE = 1×(0) + 1×(-1707) − 1×(-544) − 1×(0) = -1163 ± 10 kJ/mol

TcBr4 + BaBr2: no products of lower energy found

Tb2Te3 + Ni: no products of lower energy found

Tm2Se3 + Pb: no products of lower energy found

---

4 IrF3 + 3 Hf = 4 Ir + 3 HfF4   -3648 ± 40 kJ/mol
EuO + Rb: no products of lower energy found
SnBr4 + HBr: no products of lower energy found
8 Np2O5 + 20 Ce = 11 Np + 10 Ce2O3 + 5 NpO2   -6020 ± 80 kJ/mol
GdCl3 + Mo: no products of lower energy found
ThBr4 + PBr5: no products of lower energy found
Yb2O3 + 6 Al = Al2O3 + 2 YbAl2   -135 ± 20 kJ/mol
UO3 + Co = CoO + UO2   -80 ± 10 kJ/mol
CdCl2 + Pt: no products of lower energy found
15 K2Te + 5 Tl2Te3 = 3 K5Te3 + 15 KTe + 2 Tl5Te3   -357 ± 120 kJ/mol

---

IrF3 + Tb = Ir + TbF3
Formation energies (kJ/mol): IrF3 -544; Tb 0; Ir 0; TbF3 -1698.
ΔE = 1×(0) + 1×(-1698) − 1×(-544) − 1×(0) = -1154 ± 10 kJ/mol

CeF3 + LaF3: no products of lower energy found

2 GeBr2 + Ru = GeBr4 + RuGe
Formation energies (kJ/mol): GeBr2 -166.8; Ru 0.0; GeBr4 -345.2; RuGe -61.2.
ΔE = 1×(-345.2) + 1×(-61.2) − 2×(-166.8) − 1×(0.0) ≈ -73 ± 13 kJ/mol

2 YbCl3 + Cd = CdCl2 + 2 YbCl2
Formation energies (kJ/mol): YbCl3 -928.6; Cd 0.0; CdCl2 -394.3; YbCl2 -768.9.
ΔE = 1×(-394.3) + 2×(-768.9) − 2×(-928.6) − 1×(0.0) ≈ -75 ± 17 kJ/mol

HgBr2 + Ca = Hg + CaBr2
Formation energies (kJ/mol): HgBr2 -163; Ca 0; Hg 0; CaBr2 -672.
ΔE = 1×(0) + 1×(-672) − 1×(-163) − 1×(0) = -509 ± 8 kJ/mol

AgI + SmI3: no products of lower energy found

2 RhF3 + 3 Mg = 2 Rh + 3 MgF2
Formation energies (kJ/mol): RhF3 -633.9; Mg 0.0; Rh 0.0; MgF2 -1127.3.
ΔE = 2×(0.0) + 3×(-1127.3) − 2×(-633.9) − 3×(0.0) ≈ -2114 ± 20 kJ/mol

PdBr2 + RhBr3: no products of lower energy found

---

# Polymorphs of FeIr3 (±0.6 kcal/mol)

a) I4/mmm, 54.2 Å³ per formula unit, energy above the lowest 0.0 kcal/mol
   Fe: 12 Ir at 2.67 Å
   Ir: 4 Fe at 2.67 Å, 8 Ir at 2.67 Å
   Ir: 8 Ir at 2.67 Å, 4 Fe at 2.68 Å

b) P6_3/mmc, 54.2 Å³ per formula unit, energy above the lowest 1.5 kcal/mol
   Fe: 12 Ir at 2.65–2.69 Å
   Ir: 4 Fe at 2.65–2.69 Å, 8 Ir at 2.66–2.72 Å

c) Pm-3m, 54.4 Å³ per formula unit, energy above the lowest 1.2 kcal/mol
   Fe: 12 Ir at 2.68 Å
   Ir: 8 Ir at 2.68 Å, 4 Fe at 2.68 Å

---

# X2Ir3Ga9 (Cmcm), X = Ce, Gd, Ho, Er and Tm (±1.2 kcal/mol per atom)

compound: Ce2Ir3Ga9, Gd2Ir3Ga9, Ho2Ir3Ga9, Er2Ir3Ga9, Tm2Ir3Ga9
a (Å): 13.078, 12.962, 12.921, 12.906, 12.898
b (Å): 7.602, 7.529, 7.493, 7.483, 7.477
c (Å): 9.467, 9.445, 9.387, 9.377, 9.368
X–Ga distance (Å): 3.03, 3.00, 2.97, 2.96, 2.96
energy of formation (kcal/mol): -256, -249, -248, -245, -241

---

# Polymorphs of Ir3Ga5 (±7 meV/atom)

a) P-4n2, 119.2 Å³ per formula unit, energy above the lowest 0 meV/atom; a = 5.804 Å, c = 14.155 Å
   Ga (0.728, 0.852, 0.053): 5 Ir at 2.47–3.21 Å, 5 Ga at 2.80–3.05 Å
   Ga (0.845, 0.808, 0.653): 5 Ir at 2.43–2.86 Å, 5 Ga at 2.71–3.03 Å
   Ga (0.832, 0.668, 0.250): 5 Ir at 2.42–2.72 Å, 5 Ga at 2.71–3.05 Å
   Ir (0.500, 0.500, 0.328): 8 Ga at 2.42–2.86 Å, 4 Ir at 3.10–3.15 Å
   Ir (0.500, 0.000, 0.586): 8 Ga at 2.47–2.70 Å, 4 Ir at 3.15 Å
   Ir (0.500, 0.000, 0.250): 10 Ga at 2.43–3.21 Å, 4 Ir at 3.10 Å
   Ir (0.500, 0.500, 0.000): 8 Ga at 2.55–2.59 Å, 4 Ir at 3.15 Å
b) P-4n2, 125.5 Å³ per formula unit, energy above the lowest 226 meV/atom; a = 5.792 Å, c = 14.957 Å
   Ga (0.331, 0.684, 0.153): 5 Ir at 2.48–2.93 Å, 3 Ga at 2.72–3.01 Å
   Ga (0.736, 0.154, 0.942): 4 Ir at 2.43–2.58 Å, 4 Ga at 2.90–3.04 Å
   Ga (0.815, 0.685, 0.250): 3 Ir at 2.39–2.58 Å, 5 Ga at 2.72–3.04 Å
   Ir (0.500, 0.500, 0.324): 8 Ga at 2.39–2.93 Å, 4 Ir at 3.10–3.36 Å
   Ir (0.500, 0.000, 0.438): 6 Ga at 2.43–2.52 Å, 5 Ir at 2.81–3.36 Å
   Ir (0.000, 0.000, 0.500): 8 Ga at 2.58–2.71 Å, 4 Ir at 3.04 Å
   Ir (0.500, 0.000, 0.250): 6 Ga at 2.53–2.58 Å, 6 Ir at 2.81–3.10 Å

---

# Crystal structures (±0.05 eV/atom)

### Ti6Ir7Ga16
Space group Fm-3m (No. 225), 116 atoms in the conventional cell
Cell: a = 12.099 Å
Ti ×24 at 0.0000 0.0000 0.1839; neighbours 8 Ga at 2.63–3.14 Å, 4 Ir at 3.13 Å, 4 Ti at 3.15 Å
Ga ×32 at 0.1221 0.1221 0.3779; neighbours 4 Ir at 2.56–2.64 Å, 6 Ga at 2.78–2.96 Å, 3 Ti at 3.14 Å
Ga ×32 at 0.8477 0.8477 0.1523; neighbours 3 Ir at 2.49 Å, 3 Ti at 2.63 Å, 3 Ga at 2.78 Å
Ir ×4 at 0.0000 0.5000 0.0000; neighbours 8 Ga at 2.56 Å
Ir ×24 at 0.2500 0.2500 0.5000; neighbours 8 Ga at 2.49–2.64 Å, 4 Ti at 3.13 Å
Volume 442.7 Å³ per formula unit, formation energy -0.557 eV/atom

### NiFe3V2P6O24
Space group P1 (No. 1), 36 atoms in the conventional cell
Cell: a = 8.184 Å, b = 8.222 Å, c = 8.222 Å, α = 62.51 °, β = 62.68 °, γ = 62.67 °
V ×1 at 0.9985 0.9985 0.9985; neighbours 6 O at 1.94–1.99 Å
V ×1 at 0.4988 0.4991 0.4988; neighbours 6 O at 2.01–2.06 Å
Fe ×1 at 0.3541 0.3527 0.3530; neighbours 6 O at 1.88–2.08 Å
Fe ×1 at 0.1456 0.1468 0.1470; neighbours 6 O at 1.89–2.13 Å
Fe ×1 at 0.6465 0.6479 0.6476; neighbours 6 O at 1.88–2.12 Å
Ni ×1 at 0.8561 0.8548 0.8551; neighbours 6 O at 1.95–2.14 Å
P ×1 at 0.4512 0.7504 0.0491; neighbours 4 O at 1.48–1.59 Å
P ×1 at 0.7506 0.0490 0.4502; neighbours 4 O at 1.48–1.59 Å
P ×1 at 0.0498 0.4513 0.7507; neighbours 4 O at 1.48–1.59 Å
P ×1 at 0.9495 0.5494 0.2513; neighbours 4 O at 1.50–1.57 Å
P ×1 at 0.2513 0.9502 0.5507; neighbours 4 O at 1.50–1.57 Å
P ×1 at 0.5492 0.2518 0.9501; neighbours 4 O at 1.50–1.57 Å
O ×1 at 0.6760 0.8925 0.4911; neighbours 1 P at 1.51 Å, 1 Fe at 1.88 Å
O ×1 at 0.8936 0.4942 0.6744; neighbours 1 P at 1.51 Å, 1 Fe at 1.88 Å
O ×1 at 0.4940 0.6754 0.8929; neighbours 1 P at 1.51 Å, 1 Fe at 1.88 Å
O ×1 at 0.2409 0.9030 0.0586; neighbours 1 P at 1.59 Å, 1 V at 1.98 Å, 1 Fe at 2.13 Å
O ×1 at 0.6008 0.8266 0.0145; neighbours 1 P at 1.48 Å, 1 Ni at 1.95 Å
O ×1 at 0.4263 0.5992 0.2554; neighbours 1 P at 1.56 Å, 1 V at 2.04 Å, 1 Fe at 2.06 Å
O ×1 at 0.9043 0.0593 0.2408; neighbours 1 P at 1.59 Å, 1 V at 1.99 Å, 1 Fe at 2.10 Å
O ×1 at 0.6003 0.2555 0.4242; neighbours 1 P at 1.56 Å, 1 Fe at 2.05 Å, 1 V at 2.05 Å
O ×1 at 0.9920 0.3941 0.1752; neighbours 1 P at 1.51 Å, 1 Fe at 1.89 Å
O ×1 at 0.2578 0.4268 0.5995; neighbours 1 P at 1.57 Å, 1 V at 2.01 Å, 1 Fe at 2.08 Å
O ×1 at 0.9427 0.7555 0.0997; neighbours 1 P at 1.57 Å, 1 V at 1.96 Å, 1 Ni at 2.12 Å
O ×1 at 0.1753 0.9938 0.3942; neighbours 1 P at 1.51 Å, 1 Fe at 1.89 Å
O ×1 at 0.8259 0.0132 0.6007; neighbours 1 P at 1.48 Å, 1 Ni at 1.95 Å
O ×1 at 0.0596 0.2419 0.9033; neighbours 1 P at 1.59 Å, 1 V at 1.99 Å, 1 Fe at 2.11 Å
O ×1 at 0.7426 0.5679 0.3998; neighbours 1 P at 1.56 Å, 1 V at 2.02 Å, 1 Fe at 2.12 Å
O ×1 at 0.0154 0.6006 0.8259; neighbours 1 P at 1.48 Å, 1 Ni at 1.95 Å
O ×1 at 0.3995 0.7449 0.5701; neighbours 1 P at 1.55 Å, 1 V at 2.06 Å, 1 Fe at 2.09 Å
O ×1 at 0.0990 0.9423 0.7569; neighbours 1 P at 1.57 Å, 1 V at 1.96 Å, 1 Ni at 2.10 Å
O ×1 at 0.5685 0.4004 0.7447; neighbours 1 P at 1.55 Å, 1 V at 2.05 Å, 1 Fe at 2.10 Å
O ×1 at 0.3941 0.1745 0.9921; neighbours 1 P at 1.51 Å, 1 Fe at 1.89 Å
O ×1 at 0.7566 0.1004 0.9437; neighbours 1 P at 1.57 Å, 1 V at 1.94 Å, 1 Ni at 2.14 Å
O ×1 at 0.4999 0.3311 0.1043; neighbours 1 P at 1.50 Å, 1 Fe at 1.88 Å
O ×1 at 0.1036 0.5002 0.3322; neighbours 1 P at 1.50 Å, 1 Fe at 1.88 Å
O ×1 at 0.3302 0.1048 0.5037; neighbours 1 P at 1.50 Å, 1 Fe at 1.88 Å
Volume 414.0 Å³ per formula unit, formation energy -2.235 eV/atom